# Crystal structure (computed, ±0.03 eV per atom)

### SrCa3Mn4O11
Space group P1 (No. 1), 76 atoms in the conventional cell
Cell: a = 5.354 Å, b = 10.674 Å, c = 15.296 Å, α = 90.30 °, β = 90.03 °, γ = 90.62 °
Sr: neighbours 8 to 10 O at 2.37–3.35 Å
Ca: neighbours 7 to 12 O at 2.28–3.13 Å
Mn: neighbours 4 to 6 O at 1.79–2.43 Å
O: neighbours 2 Mn at 1.79–2.43 Å, 0 to 4 Ca at 2.28–3.13 Å, 0 to 3 Sr at 2.37–3.35 Å
Volume 218.5 Å³ per formula unit, formation energy -48.12 eV per formula unit